## Relaxed crystal structures (computed, ±0.03 eV per atom)

### CaAl2SiO6
Space group P1 (No. 1), 40 atoms in the conventional cell
Cell: a = 5.256 Å, b = 8.619 Å, c = 9.578 Å, α = 90.07 °, β = 105.78 °, γ = 90.22 °
Ca ×1 at 0.2426 0.3100 0.9959
Ca ×1 at 0.7563 0.8137 0.5115
Ca ×1 at 0.7431 0.6867 0.9956
Ca ×1 at 0.2557 0.1890 0.5111
Al ×1 at 0.9222 0.0973 0.7116
Al ×1 at 0.5733 0.4021 0.7835
Al ×1 at 0.4210 0.9023 0.7103
Al ×1 at 0.9256 0.4014 0.2148
Al ×1 at 0.2495 0.9109 0.9976
Al ×1 at 0.7645 0.4093 0.5048
Al ×1 at 0.7477 0.0914 0.9961
Al ×1 at 0.2622 0.5881 0.5022
Si ×1 at 0.4255 0.5966 0.2083
Si ×1 at 0.5659 0.0947 0.2857
Si ×1 at 0.0763 0.5964 0.7910
Si ×1 at 0.0660 0.9024 0.2870
O ×1 at 0.0195 0.0729 0.9022
O ×1 at 0.9593 0.2766 0.6382
O ×1 at 0.6097 0.0257 0.6341
O ×1 at 0.5202 0.5845 0.3858
O ×1 at 0.4449 0.7653 0.1384
O ×1 at 0.1312 0.5253 0.1450
O ×1 at 0.4773 0.0813 0.1108
O ×1 at 0.5714 0.2592 0.3627
O ×1 at 0.8541 0.0098 0.3453
O ×1 at 0.9869 0.5888 0.6130
O ×1 at 0.0593 0.7626 0.8656
O ×1 at 0.3687 0.5250 0.8541
O ×1 at 0.9843 0.9072 0.1115
O ×1 at 0.0648 0.7413 0.3682
O ×1 at 0.3551 0.9885 0.3469
O ×1 at 0.4881 0.4186 0.5946
O ×1 at 0.5521 0.2312 0.8709
O ×1 at 0.8835 0.4864 0.8562
O ×1 at 0.5201 0.9185 0.9030
O ×1 at 0.4574 0.7252 0.6321
O ×1 at 0.1099 0.9755 0.6343
O ×1 at 0.0225 0.4272 0.4028
O ×1 at 0.9467 0.2255 0.1344
O ×1 at 0.6155 0.4854 0.1426
Volume 104.4 Å³ per formula unit, formation energy -34.30 eV per formula unit

### Ca2Al3Si3O14
Space group C2/m (No. 12), 88 atoms in the conventional cell
Cell: a = 19.692 Å, b = 5.882 Å, c = 8.294 Å, β = 100.07 °
Ca ×4 at 0.6641 0.5000 0.7771
Ca ×4 at 0.8544 0.5000 0.8439
Al ×8 at 0.5104 0.2474 0.7290
Al ×4 at 0.7500 0.2500 0.5000
Si ×4 at 0.5804 0.5000 0.0706
Si ×4 at 0.6019 0.0000 0.5424
Si ×4 at 0.7412 0.5000 0.1671
O ×4 at 0.5153 0.5000 0.4235
O ×8 at 0.5928 0.2196 0.6531
O ×4 at 0.6923 0.5000 0.5061
O ×4 at 0.6626 0.5000 0.0581
O ×4 at 0.8235 0.5000 0.5263
O ×8 at 0.7573 0.2321 0.7208
O ×4 at 0.7926 0.5000 0.0432
O ×4 at 0.9619 0.5000 0.6144
O ×8 at 0.9352 0.2228 0.8328
O ×4 at 0.5503 0.5000 0.8727
O ×4 at 0.5482 0.0000 0.8747
Volume 236.5 Å³ per formula unit, formation energy -66.45 eV per formula unit

### Ca2Al4Si4O17
Space group C2/c (No. 15), 108 atoms in the conventional cell
Cell: a = 20.447 Å, b = 9.212 Å, c = 8.584 Å, β = 102.94 °
Ca ×8 at 0.8375 0.6802 0.9587
Al ×8 at 0.5912 0.6337 0.3555
Al ×8 at 0.7045 0.8058 0.7083
Si ×8 at 0.5600 0.6792 0.6805
Si ×8 at 0.7444 0.5557 0.5563
O ×8 at 0.5697 0.5157 0.7401
O ×8 at 0.5459 0.6927 0.4902
O ×8 at 0.6295 0.7696 0.7648
O ×8 at 0.6730 0.3919 0.9624
O ×8 at 0.6989 0.9286 0.5503
O ×8 at 0.7608 0.6596 0.7133
O ×8 at 0.7495 0.3845 0.6077
O ×4 at 0.5000 0.7546 0.7500
O ×8 at 0.9029 0.7191 0.7813
Volume 393.9 Å³ per formula unit, formation energy -83.39 eV per formula unit

### CaAl2SiO6
Space group P1 (No. 1), 40 atoms in the conventional cell
Cell: a = 5.259 Å, b = 8.620 Å, c = 9.569 Å, α = 89.55 °, β = 74.15 °, γ = 89.42 °
Ca ×1 at 0.7440 0.6902 0.0004
Ca ×1 at 0.2465 0.1871 0.5022
Ca ×1 at 0.2518 0.3132 0.0001
Ca ×1 at 0.7561 0.8094 0.4983
Al ×1 at 0.0759 0.8988 0.7160
Al ×1 at 0.5735 0.4026 0.2129
Al ×1 at 0.4294 0.9052 0.2852
Al ×1 at 0.4245 0.5961 0.7859
Al ×1 at 0.7461 0.0885 0.9992
Al ×1 at 0.2657 0.5922 0.4962
Al ×1 at 0.2499 0.9089 0.0014
Al ×1 at 0.7409 0.4101 0.5021
Si ×1 at 0.9223 0.4009 0.7902
Si ×1 at 0.9249 0.0989 0.2913
Si ×1 at 0.5741 0.0939 0.7082
Si ×1 at 0.0746 0.5971 0.2113
O ×1 at 0.9803 0.9228 0.9052
O ×1 at 0.0596 0.7263 0.6298
O ×1 at 0.3847 0.9830 0.6434
O ×1 at 0.4733 0.4140 0.4020
O ×1 at 0.5571 0.2330 0.1236
O ×1 at 0.8831 0.4882 0.1460
O ×1 at 0.5167 0.9229 0.0971
O ×1 at 0.4568 0.7308 0.3661
O ×1 at 0.1173 0.9882 0.3575
O ×1 at 0.0049 0.4105 0.6115
O ×1 at 0.9490 0.2330 0.8610
O ×1 at 0.6288 0.4722 0.8576
O ×1 at 0.0179 0.0864 0.1130
O ×1 at 0.9407 0.2664 0.3632
O ×1 at 0.6320 0.0286 0.3549
O ×1 at 0.5305 0.5779 0.5985
O ×1 at 0.4375 0.7683 0.8714
O ×1 at 0.1147 0.5118 0.8529
O ×1 at 0.4822 0.0864 0.8859
O ×1 at 0.5527 0.2611 0.6359
O ×1 at 0.8684 0.0223 0.6458
O ×1 at 0.9922 0.5778 0.3891
O ×1 at 0.0513 0.7679 0.1455
O ×1 at 0.3684 0.5271 0.1424
Volume 104.3 Å³ per formula unit, formation energy -34.48 eV per formula unit

### CaAl2Si2O12
Space group P2_1/c (No. 14), 68 atoms in the conventional cell
Cell: a = 8.425 Å, b = 10.490 Å, c = 10.207 Å, β = 97.85 °
Ca ×4 at 0.7211 0.1445 0.1958
Al ×4 at 0.4431 0.1453 0.3712
Al ×4 at 0.9365 0.8584 0.3486
Si ×4 at 0.5543 0.8640 0.3283
Si ×4 at 0.0493 0.1349 0.3473
O ×4 at 0.9859 0.1577 0.4870
O ×4 at 0.9494 0.0117 0.2809
O ×4 at 0.2634 0.3283 0.1665
O ×4 at 0.5324 0.0162 0.2945
O ×4 at 0.9698 0.2464 0.2443
O ×4 at 0.8824 0.0678 0.9224
O ×4 at 0.5228 0.1702 0.5383
O ×4 at 0.2390 0.1234 0.3548
O ×4 at 0.5364 0.2674 0.2848
O ×4 at 0.2392 0.1247 0.9892
O ×4 at 0.6470 0.9348 0.0370
O ×4 at 0.7808 0.3656 0.4590
Volume 223.4 Å³ per formula unit, formation energy -42.75 eV per formula unit

### Ca2Al2Si3O12
Space group P2/c (No. 13), 38 atoms in the conventional cell
Cell: a = 5.404 Å, b = 4.612 Å, c = 19.268 Å, β = 105.39 °
Ca ×4 at 0.6016 0.0059 0.1048
Al ×2 at 0.0000 0.0000 0.0000
Al ×2 at 0.5000 0.1956 0.2500
Si ×4 at 0.1247 0.4960 0.1183
Si ×2 at 0.0000 0.7973 0.2500
O ×4 at 0.9654 0.6143 0.1761
O ×4 at 0.3961 0.3635 0.1670
O ×4 at 0.6818 0.8193 0.0007
O ×4 at 0.7427 0.9869 0.2321
O ×4 at 0.9413 0.2514 0.0727
O ×4 at 0.1973 0.7620 0.0742
Volume 231.5 Å³ per formula unit, formation energy -58.20 eV per formula unit